Relaxed crystal structure (calculated, from a machine-learned potential, ±0.03 eV/atom)

### Li4NiSi2O7
Space group C2 (No. 5), 56 atoms in the conventional cell
Cell: a = 9.425 Å, b = 4.430 Å, c = 13.362 Å, β = 100.30 °
Li ×4 at 0.6506 0.5278 0.4711; neighbours 4 O at 1.90–2.13 Å
Li ×4 at 0.6459 0.5018 0.9662; neighbours 4 O at 1.88–2.12 Å
Li ×4 at 0.7182 0.0115 0.3218; neighbours 4 O at 1.90–1.99 Å
Li ×4 at 0.7059 0.9983 0.8254; neighbours 4 O at 1.89–2.05 Å
Si ×4 at 0.5735 0.0020 0.6064; neighbours 4 O at 1.60–1.70 Å
Si ×4 at 0.5777 0.9771 0.1050; neighbours 4 O at 1.60–1.69 Å
Ni ×4 at 0.9830 0.9988 0.7454; neighbours 4 O at 1.95–1.97 Å
O ×4 at 0.5552 0.7930 0.3653; neighbours 1 Si at 1.62 Å, 2 Li at 1.93–1.99 Å, 1 Ni at 1.96 Å
O ×4 at 0.5478 0.7686 0.8608; neighbours 1 Si at 1.63 Å, 2 Li at 1.93 Å, 1 Ni at 1.96 Å
O ×4 at 0.6275 0.2420 0.6970; neighbours 1 Si at 1.62 Å, 2 Li at 1.93–2.05 Å, 1 Ni at 1.97 Å
O ×4 at 0.6366 0.2204 0.1933; neighbours 1 Si at 1.62 Å, 1 Ni at 1.95 Å, 2 Li at 1.98 Å
O ×4 at 0.7060 0.8079 0.5809; neighbours 1 Si at 1.60 Å, 3 Li at 1.90–1.92 Å
O ×4 at 0.7056 0.7776 0.0761; neighbours 1 Si at 1.60 Å, 3 Li at 1.88–1.92 Å
O ×2 at 0.5000 0.1962 0.5000; neighbours 2 Si at 1.70 Å, 2 Li at 2.13 Å
O ×2 at 0.5000 0.1696 0.0000; neighbours 2 Si at 1.69 Å, 2 Li at 2.12 Å
Volume 137.2 Å³ per formula unit, formation energy -2.592 eV/atom

* * *

Relaxed crystal structures

### Li2Ni3Si3O10
Space group C2/c (No. 15), 72 atoms in the conventional cell
Cell: a = 15.330 Å, b = 4.684 Å, c = 10.106 Å, β = 92.87 °
Li ×8 at 0.4446 0.7052 0.5290; neighbours 5 O at 1.94–2.30 Å
Si ×8 at 0.3422 0.1831 0.5963; neighbours 4 O at 1.60–1.66 Å
Si ×4 at 0.0000 0.7995 0.7500; neighbours 4 O at 1.61–1.66 Å
Ni ×8 at 0.3457 0.7264 0.7859; neighbours 6 O at 1.99–2.36 Å
Ni ×4 at 0.2500 0.7500 0.5000; neighbours 6 O at 2.05–2.09 Å
O ×8 at 0.4542 0.4872 0.8601; neighbours 1 Si at 1.61 Å, 2 Li at 1.94–2.13 Å, 1 Ni at 2.11 Å
O ×8 at 0.4312 0.0649 0.6785; neighbours 2 Si at 1.66 Å, 1 Li at 2.28 Å, 1 Ni at 2.36 Å
O ×8 at 0.3449 0.5248 0.6050; neighbours 1 Si at 1.60 Å, 1 Li at 1.94 Å, 2 Ni at 2.05 Å
O ×8 at 0.3458 0.9580 0.9510; neighbours 1 Si at 1.61 Å, 2 Ni at 1.99–2.09 Å, 1 Li at 2.30 Å
O ×8 at 0.2631 0.0149 0.6654; neighbours 1 Si at 1.63 Å, 3 Ni at 2.02–2.18 Å
Volume 181.2 Å³ per formula unit, formation energy -2.412 eV/atom

### Li2NiSi2O6
Space group P2_1 (No. 4), 22 atoms in the conventional cell
Cell: a = 5.291 Å, b = 4.584 Å, c = 9.512 Å, β = 93.65 °
Li ×2 at 0.8288 0.6990 0.1752; neighbours 4 O at 1.91–2.24 Å
Li ×2 at 0.6621 0.2110 0.0182; neighbours 4 O at 1.91–2.05 Å
Si ×2 at 0.3628 0.7184 0.3229; neighbours 4 O at 1.58–1.68 Å
Si ×2 at 0.1923 0.2141 0.1562; neighbours 4 O at 1.59–1.66 Å
Ni ×2 at 0.8750 0.1290 0.3857; neighbours 4 O at 1.92–2.13 Å
O ×2 at 0.1646 0.8175 0.4361; neighbours 1 Si at 1.62 Å, 2 Ni at 1.93–2.13 Å
O ×2 at 0.6512 0.8090 0.3383; neighbours 1 Si at 1.58 Å, 1 Ni at 1.92 Å, 1 Li at 1.93 Å
O ×2 at 0.3521 0.3659 0.2913; neighbours 2 Si at 1.64 Å
O ×2 at 0.2298 0.8559 0.1726; neighbours 2 Si at 1.66–1.68 Å, 2 Li at 2.05–2.24 Å
O ×2 at 0.8989 0.2756 0.1828; neighbours 1 Si at 1.61 Å, 2 Li at 1.96 Å, 1 Ni at 2.05 Å
O ×2 at 0.2998 0.3003 0.0100; neighbours 1 Si at 1.59 Å, 3 Li at 1.91–1.96 Å
Volume 115.1 Å³ per formula unit, formation energy -2.563 eV/atom

### Li2Ni3Si2O8
Space group P1 (No. 1), 45 atoms in the conventional cell
Cell: a = 4.926 Å, b = 8.559 Å, c = 12.873 Å, α = 71.10 °, β = 80.69 °, γ = 89.09 °
Li ×1 at 0.6659 0.5843 0.7695; neighbours 6 O at 2.10–2.48 Å
Li ×1 at 0.7060 0.9406 0.6950; neighbours 4 O at 1.91–2.23 Å
Li ×1 at 0.7936 0.0646 0.4779; neighbours 4 O at 1.95–2.10 Å
Li ×1 at 0.6115 0.2446 0.8542; neighbours 4 O at 1.94–2.09 Å
Li ×1 at 0.3773 0.9869 0.3560; neighbours 4 O at 1.91–2.14 Å
Li ×1 at 0.5271 0.1243 0.0827; neighbours 6 O at 2.07–2.44 Å
Si ×1 at 0.0709 0.3802 0.9339; neighbours 4 O at 1.61–1.65 Å
Si ×1 at 0.5667 0.8641 0.9364; neighbours 4 O at 1.62–1.64 Å
Si ×1 at 0.9489 0.8890 0.2501; neighbours 4 O at 1.61–1.66 Å
Si ×1 at 0.7680 0.3393 0.6032; neighbours 4 O at 1.62–1.65 Å
Si ×1 at 0.2437 0.8216 0.5960; neighbours 4 O at 1.62–1.64 Å
Si ×1 at 0.4825 0.3524 0.2822; neighbours 4 O at 1.62–1.64 Å
Ni ×1 at 0.0341 0.0078 0.9979; neighbours 4 O at 1.92–1.99 Å
Ni ×1 at 0.7877 0.7285 0.4985; neighbours 4 O at 1.95–1.98 Å
Ni ×1 at 0.0101 0.2498 0.1858; neighbours 4 O at 1.94 Å
Ni ×1 at 0.9465 0.5056 0.3476; neighbours 4 O at 1.93–1.96 Å
Ni ×1 at 0.1016 0.7428 0.8455; neighbours 4 O at 1.92–1.98 Å
Ni ×1 at 0.5380 0.4953 0.0345; neighbours 4 O at 1.94–1.98 Å
Ni ×1 at 0.5001 0.7387 0.1976; neighbours 4 O at 1.93–2.00 Å
Ni ×1 at 0.2152 0.4569 0.6795; neighbours 4 O at 1.94–1.97 Å
Ni ×1 at 0.3046 0.1821 0.5328; neighbours 4 O at 1.94–2.00 Å
O ×1 at 0.4575 0.9660 0.5916; neighbours 1 Si at 1.62 Å, 2 Li at 1.91–2.01 Å, 1 Ni at 1.95 Å
O ×1 at 0.4389 0.6620 0.6029; neighbours 1 Si at 1.64 Å, 2 Ni at 1.96 Å, 1 Li at 2.47 Å
O ×1 at 0.3146 0.4248 0.8270; neighbours 1 Si at 1.62 Å, 1 Ni at 1.97 Å, 2 Li at 2.09 Å
O ×1 at 0.4372 0.3121 0.6141; neighbours 1 Si at 1.63 Å, 2 Ni at 1.94 Å
O ×1 at 0.4264 0.0298 0.9526; neighbours 1 Si at 1.63 Å, 1 Ni at 1.92 Å, 2 Li at 2.00–2.21 Å
O ×1 at 0.7061 0.8666 0.3548; neighbours 1 Si at 1.61 Å, 1 Li at 1.91 Å, 1 Ni at 1.95 Å
O ×1 at 0.4761 0.8104 0.8367; neighbours 1 Si at 1.62 Å, 1 Ni at 1.92 Å, 2 Li at 1.98–2.48 Å
O ×1 at 0.8887 0.5066 0.4996; neighbours 1 Si at 1.65 Å, 2 Ni at 1.93–1.95 Å
O ×1 at 0.1818 0.0369 0.2231; neighbours 1 Si at 1.63 Å, 1 Ni at 1.94 Å, 2 Li at 2.02–2.21 Å
O ×1 at 0.9095 0.1781 0.5793; neighbours 1 Si at 1.63 Å, 1 Ni at 1.94 Å, 2 Li at 2.01–2.23 Å
O ×1 at 0.8362 0.3702 0.7145; neighbours 1 Si at 1.62 Å, 2 Li at 1.94–2.27 Å, 1 Ni at 1.95 Å
O ×1 at 0.1187 0.7210 0.2670; neighbours 1 Si at 1.62 Å, 2 Ni at 1.93 Å
O ×1 at 0.2358 0.3476 0.0398; neighbours 1 Si at 1.64 Å, 2 Ni at 1.95 Å, 1 Li at 2.35 Å
O ×1 at 0.1549 0.3630 0.2748; neighbours 1 Si at 1.63 Å, 2 Ni at 1.94 Å
O ×1 at 0.8984 0.9007 0.9042; neighbours 1 Si at 1.63 Å, 2 Ni at 1.93 Å
O ×1 at 0.0931 0.8854 0.4862; neighbours 1 Si at 1.64 Å, 2 Li at 1.96–2.10 Å, 1 Ni at 1.98 Å
O ×1 at 0.9929 0.7658 0.7018; neighbours 1 Si at 1.63 Å, 1 Ni at 1.96 Å, 2 Li at 2.03–2.12 Å
O ×1 at 0.8678 0.5378 0.9195; neighbours 1 Si at 1.65 Å, 2 Ni at 1.96–1.98 Å, 1 Li at 2.23 Å
O ×1 at 0.8662 0.2219 0.9610; neighbours 1 Si at 1.61 Å, 1 Ni at 1.95 Å, 2 Li at 1.97–2.07 Å
O ×1 at 0.4892 0.7100 0.0531; neighbours 1 Si at 1.64 Å, 2 Ni at 1.94–1.96 Å
O ×1 at 0.5370 0.1964 0.3869; neighbours 1 Si at 1.62 Å, 2 Li at 1.95–2.14 Å, 1 Ni at 2.00 Å
O ×1 at 0.6428 0.3275 0.1669; neighbours 1 Si at 1.64 Å, 2 Ni at 1.94–1.98 Å, 1 Li at 2.44 Å
O ×1 at 0.5934 0.5226 0.2933; neighbours 1 Si at 1.62 Å, 2 Ni at 1.96 Å
O ×1 at 0.7831 0.9245 0.1430; neighbours 1 Si at 1.66 Å, 2 Ni at 1.99 Å, 1 Li at 2.12 Å
Volume 168.8 Å³ per formula unit, formation energy -2.169 eV/atom

### Li2Ni2Si2O7
Space group Ama2 (No. 40), 52 atoms in the conventional cell
Cell: a = 12.850 Å, b = 8.186 Å, c = 4.995 Å
Li ×8 at 0.4151 0.2981 0.0452; neighbours 4 O at 1.90–2.08 Å
Si ×8 at 0.6361 0.3519 0.0468; neighbours 4 O at 1.59–1.68 Å
Ni ×4 at 0.0000 0.5000 0.5356; neighbours 6 O at 2.01–2.23 Å
Ni ×4 at 0.7500 0.5055 0.5167; neighbours 5 O at 2.01–2.11 Å
O ×8 at 0.8650 0.4059 0.7357; neighbours 1 Si at 1.62 Å, 2 Ni at 2.01–2.15 Å, 1 Li at 2.03 Å
O ×4 at 0.7500 0.2570 0.1054; neighbours 2 Si at 1.68 Å, 1 Ni at 2.11 Å
O ×8 at 0.1301 0.4890 0.2408; neighbours 1 Si at 1.63 Å, 1 Li at 1.93 Å, 2 Ni at 2.07–2.23 Å
O ×8 at 0.9494 0.2239 0.1397; neighbours 1 Si at 1.59 Å, 2 Li at 1.90–2.08 Å, 1 Ni at 2.01 Å
Volume 131.3 Å³ per formula unit, formation energy -2.361 eV/atom

### Li2Ni2Si6O15
Space group P2_1/c (No. 14), 100 atoms in the conventional cell
Cell: a = 10.915 Å, b = 9.927 Å, c = 14.563 Å, β = 130.01 °
Li ×4 at 0.4770 0.1848 0.4237; neighbours 4 O at 1.85–2.15 Å
Li ×4 at 0.1813 0.2448 0.1225; neighbours 4 O at 2.06–2.18 Å
Si ×4 at 0.1114 0.8206 0.6442; neighbours 4 O at 1.59–1.64 Å
Si ×4 at 0.8520 0.1907 0.5466; neighbours 4 O at 1.58–1.65 Å
Si ×4 at 0.6370 0.5594 0.7314; neighbours 4 O at 1.58–1.65 Å
Si ×4 at 0.3939 0.0517 0.5748; neighbours 4 O at 1.56–1.65 Å
Si ×4 at 0.2710 0.9953 0.0301; neighbours 4 O at 1.58–1.65 Å
Si ×4 at 0.7655 0.4818 0.2823; neighbours 4 O at 1.59–1.66 Å
Ni ×4 at 0.0372 0.9897 0.7607; neighbours 4 O at 1.94–1.98 Å
Ni ×4 at 0.8190 0.7595 0.6610; neighbours 6 O at 2.01–2.11 Å
O ×4 at 0.1985 0.6773 0.7006; neighbours 2 Si at 1.61 Å
O ×4 at 0.7739 0.3391 0.5099; neighbours 2 Si at 1.61 Å
O ×4 at 0.9620 0.8516 0.6360; neighbours 1 Si at 1.59 Å, 2 Ni at 1.98–2.03 Å
O ×4 at 0.9825 0.1665 0.6861; neighbours 1 Si at 1.58 Å, 2 Ni at 1.94–2.07 Å
O ×4 at 0.8067 0.5820 0.5865; neighbours 1 Si at 1.58 Å, 2 Ni at 1.95–2.03 Å
O ×4 at 0.1274 0.4307 0.7333; neighbours 1 Si at 1.59 Å, 2 Ni at 1.94–2.11 Å
O ×4 at 0.6781 0.6960 0.7003; neighbours 1 Si at 1.58 Å, 2 Li at 1.90–2.07 Å, 1 Ni at 2.05 Å
O ×4 at 0.3785 0.1579 0.4887; neighbours 1 Si at 1.56 Å, 1 Li at 1.85 Å, 1 Ni at 2.01 Å
O ×4 at 0.3030 0.9065 0.5152; neighbours 2 Si at 1.63–1.65 Å, 1 Li at 2.15 Å
O ×4 at 0.7623 0.4391 0.7695; neighbours 2 Si at 1.62 Å
O ×4 at 0.5772 0.9950 0.6705; neighbours 2 Si at 1.62–1.64 Å, 1 Li at 2.09 Å
O ×4 at 0.4633 0.4966 0.6292; neighbours 2 Si at 1.60 Å
O ×4 at 0.9416 0.1722 0.4898; neighbours 2 Si at 1.64 Å, 1 Li at 2.18 Å
O ×4 at 0.2047 0.0445 0.0994; neighbours 2 Si at 1.65 Å, 1 Li at 2.06 Å
O ×4 at 0.6618 0.6046 0.8512; neighbours 2 Si at 1.63–1.65 Å, 1 Li at 2.11 Å
Volume 302.1 Å³ per formula unit, formation energy -2.758 eV/atom

### Li2NiSiO4
Space group Pna2_1 (No. 33), 32 atoms in the conventional cell
Cell: a = 10.914 Å, b = 4.909 Å, c = 6.126 Å
Li ×4 at 0.0715 0.7968 0.8684; neighbours 4 O at 1.90–2.01 Å
Li ×4 at 0.1611 0.1937 0.1182; neighbours 4 O at 1.91–2.01 Å
Si ×4 at 0.0876 0.6884 0.3662; neighbours 4 O at 1.62–1.64 Å
Ni ×4 at 0.1693 0.1970 0.6248; neighbours 4 O at 1.95–1.99 Å
O ×4 at 0.0525 0.2013 0.8652; neighbours 1 Si at 1.62 Å, 1 Ni at 1.95 Å, 2 Li at 1.95–2.00 Å
O ×4 at 0.0888 0.3558 0.3716; neighbours 1 Si at 1.63 Å, 2 Li at 1.90 Å, 1 Ni at 1.95 Å
O ×4 at 0.1620 0.7955 0.5825; neighbours 1 Si at 1.64 Å, 1 Ni at 1.99 Å, 2 Li at 2.01 Å
O ×4 at 0.1575 0.7904 0.1448; neighbours 1 Si at 1.63 Å, 2 Li at 1.94–1.99 Å, 1 Ni at 1.95 Å
Volume 82.1 Å³ per formula unit, formation energy -2.413 eV/atom